Relaxed crystal structures (calculated, from a machine-learned potential, ±0.03 eV per atom)

LiCo2O4
Space group C2/m (No. 12), 28 atoms in the conventional cell
Cell: a = 19.155 Å, b = 2.787 Å, c = 4.804 Å, β = 93.88 °
Li ×4 at 0.1230 0.0000 0.2142; neighbours 6 O at 2.07–2.15 Å
Co ×4 at 0.7540 0.5000 0.2536; neighbours 6 O at 1.86–1.90 Å
Co ×2 at 0.0000 0.5000 0.0000; neighbours 6 O at 1.87 Å
Co ×2 at 0.0000 0.0000 0.5000; neighbours 6 O at 1.89 Å
O ×4 at 0.1992 0.5000 0.0798; neighbours 3 Co at 1.89–1.90 Å, 2 Li at 2.15 Å
O ×4 at 0.1984 0.0000 0.5598; neighbours 3 Co at 1.86 Å, 1 Li at 2.13 Å
O ×4 at 0.9479 0.5000 0.6561; neighbours 3 Co at 1.87–1.90 Å, 2 Li at 2.07 Å
O ×4 at 0.9494 0.0000 0.1490; neighbours 3 Co at 1.87–1.89 Å, 1 Li at 2.15 Å
Volume 64.0 Å³ per formula unit, formation energy -9.94 eV per formula unit

---

Li20Co21O40
Space group P1 (No. 1), 81 atoms in the conventional cell
Cell: a = 8.007 Å, b = 9.827 Å, c = 9.889 Å, α = 80.22 °, β = 66.15 °, γ = 65.97 °
Li: neighbours 3 to 6 O at 1.82–2.47 Å
Co: neighbours 4 to 6 O at 1.87–2.12 Å
O: neighbours 0 to 3 Li at 1.82–2.47 Å, 3 to 4 Co at 1.87–2.12 Å
Volume 649.9 Å³ per formula unit, formation energy -138.02 eV per formula unit

* * *

Relaxed crystal structures (±3 kJ/mol per atom)

### Li5Co3O8
Space group C2/m (No. 12), 32 atoms in the conventional cell
Cell: a = 9.492 Å, b = 2.794 Å, c = 9.752 Å, β = 100.91 °
Li ×4 at 0.7595 0.0000 0.3824; neighbours 6 O at 2.00–2.17 Å
Li ×4 at 0.7464 0.0000 0.8746; neighbours 6 O at 1.97–2.10 Å
Li ×2 at 0.0000 0.5000 0.5000; neighbours 6 O at 2.00–2.05 Å
Co ×4 at 0.5056 0.5000 0.2552; neighbours 6 O at 1.77–1.97 Å
Co ×2 at 0.5000 0.0000 0.0000; neighbours 6 O at 1.90 Å
O ×4 at 0.6105 0.0000 0.1839; neighbours 3 Co at 1.90–1.92 Å, 3 Li at 2.10–2.17 Å
O ×4 at 0.6214 0.5000 0.4206; neighbours 1 Co at 1.77 Å, 5 Li at 2.00–2.05 Å
O ×4 at 0.6077 0.0000 0.6971; neighbours 2 Co at 1.87 Å, 4 Li at 1.97–2.12 Å
O ×4 at 0.6078 0.5000 0.9356; neighbours 3 Co at 1.91–1.97 Å, 3 Li at 2.08 Å
Volume 127.0 Å³ per formula unit, formation energy -2627 kJ/mol

### LiCo2O3
Space group Immm (No. 71), 12 atoms in the conventional cell
Cell: a = 2.916 Å, b = 4.072 Å, c = 8.780 Å
Li ×2 at 0.5000 0.0000 0.0000; neighbours 6 O at 2.04–2.13 Å
Co ×4 at 0.5000 0.0000 0.6631; neighbours 6 O at 2.03–2.04 Å
O ×2 at 0.5000 0.5000 0.0000; neighbours 2 Li at 2.04 Å, 4 Co at 2.04 Å
O ×4 at 0.5000 0.5000 0.6764; neighbours 4 Co at 2.03 Å, 2 Li at 2.13 Å
Volume 52.1 Å³ per formula unit, formation energy -853 kJ/mol

### Li5Co3O8
Space group C2/m (No. 12), 32 atoms in the conventional cell
Cell: a = 9.690 Å, b = 5.598 Å, c = 4.896 Å, β = 109.40 °
Li ×4 at 0.0000 0.2369 0.5000; neighbours 6 O at 2.04–2.12 Å
Li ×4 at 0.7470 0.5000 0.5005; neighbours 6 O at 1.97–2.10 Å
Li ×2 at 0.0000 0.0000 0.0000; neighbours 6 O at 1.99 Å
Co ×4 at 0.7500 0.2500 0.0000; neighbours 6 O at 1.88–1.91 Å
Co ×2 at 0.0000 0.5000 0.0000; neighbours 6 O at 1.87–1.91 Å
O ×8 at 0.1247 0.2643 0.2215; neighbours 2 Co at 1.87 Å, 4 Li at 1.99–2.11 Å
O ×4 at 0.8705 0.5000 0.2207; neighbours 3 Co at 1.91 Å, 3 Li at 2.10–2.12 Å
O ×4 at 0.3620 0.5000 0.2234; neighbours 2 Co at 1.88 Å, 4 Li at 1.97–2.04 Å
Volume 125.2 Å³ per formula unit, formation energy -2666 kJ/mol

### Li9Co7O16
Space group P-1 (No. 2), 32 atoms in the conventional cell
Cell: a = 2.799 Å, b = 4.916 Å, c = 18.436 Å, α = 85.80 °, β = 89.88 °, γ = 89.98 °
Li ×1 at 0.0000 0.0000 0.5000; neighbours 6 O at 2.12–2.15 Å
Li ×2 at 0.5064 0.8734 0.3759; neighbours 6 O at 1.96–2.15 Å
Li ×2 at 0.9968 0.7568 0.2498; neighbours 6 O at 2.05–2.10 Å
Li ×2 at 0.4979 0.6276 0.1251; neighbours 6 O at 2.07–2.08 Å
Li ×1 at 0.0000 0.5000 0.0000; neighbours 6 O at 2.07 Å
Li ×1 at 0.5000 0.5000 0.5000; neighbours 6 O at 2.01–2.03 Å
Co ×2 at 0.0076 0.6180 0.6230; neighbours 6 O at 1.77–1.96 Å
Co ×2 at 0.4961 0.2549 0.2493; neighbours 6 O at 1.90–1.92 Å
Co ×2 at 0.9980 0.1279 0.1246; neighbours 6 O at 1.91 Å
Co ×1 at 0.5000 0.0000 0.0000; neighbours 6 O at 1.91 Å
O ×2 at 0.4988 0.7934 0.5704; neighbours 2 Co at 1.86–1.90 Å, 4 Li at 1.97–2.12 Å
O ×2 at 0.0037 0.6670 0.4307; neighbours 1 Co at 1.77 Å, 5 Li at 1.96–2.15 Å
O ×2 at 0.4913 0.5357 0.3145; neighbours 3 Co at 1.90–1.94 Å, 3 Li at 2.08–2.10 Å
O ×2 at 0.9966 0.4145 0.1892; neighbours 3 Co at 1.91 Å, 3 Li at 2.07–2.09 Å
O ×2 at 0.4988 0.2862 0.0648; neighbours 3 Co at 1.91 Å, 3 Li at 2.07 Å
O ×2 at 0.0007 0.1584 0.9403; neighbours 3 Co at 1.91 Å, 3 Li at 2.07 Å
O ×2 at 0.5025 0.0309 0.8159; neighbours 3 Co at 1.91 Å, 3 Li at 2.07 Å
O ×2 at 0.0049 0.9024 0.6922; neighbours 3 Co at 1.90–1.96 Å, 3 Li at 2.05–2.15 Å
Volume 253.0 Å³ per formula unit, formation energy -5353 kJ/mol

### Li5Co3O8
Space group P2/m (No. 10), 16 atoms in the conventional cell
Cell: a = 5.701 Å, b = 2.802 Å, c = 7.920 Å, β = 90.78 °
Li ×2 at 0.7396 0.0000 0.7642; neighbours 6 O at 2.02–2.19 Å
Li ×1 at 0.0000 0.5000 0.0000; neighbours 6 O at 2.00–2.07 Å
Li ×1 at 0.5000 0.5000 0.5000; neighbours 6 O at 1.97–2.10 Å
Li ×1 at 0.5000 0.5000 0.0000; neighbours 6 O at 2.01 Å
Co ×2 at 0.2530 0.0000 0.7561; neighbours 6 O at 1.78–1.94 Å
Co ×1 at 0.0000 0.5000 0.5000; neighbours 6 O at 1.90 Å
O ×2 at 0.0225 0.5000 0.7393; neighbours 3 Co at 1.90–1.92 Å, 3 Li at 2.07–2.15 Å
O ×2 at 0.2476 0.0000 0.9802; neighbours 1 Co at 1.78 Å, 5 Li at 2.00–2.02 Å
O ×2 at 0.7741 0.0000 0.4889; neighbours 3 Co at 1.90–1.94 Å, 3 Li at 2.10–2.19 Å
O ×2 at 0.5267 0.5000 0.2529; neighbours 2 Co at 1.88 Å, 4 Li at 1.97–2.07 Å
Volume 126.5 Å³ per formula unit, formation energy -2623 kJ/mol

### Li7Co5O12
Space group P-1 (No. 2), 24 atoms in the conventional cell
Cell: a = 2.800 Å, b = 4.915 Å, c = 13.811 Å, α = 91.03 °, β = 90.13 °, γ = 90.04 °
Li ×1 at 0.0000 0.0000 0.0000; neighbours 6 O at 2.12–2.15 Å
Li ×2 at 0.5077 0.1686 0.1655; neighbours 6 O at 1.96–2.15 Å
Li ×2 at 0.9987 0.3281 0.3337; neighbours 6 O at 2.06–2.11 Å
Li ×1 at 0.5000 0.5000 0.5000; neighbours 6 O at 2.07 Å
Li ×1 at 0.5000 0.5000 0.0000; neighbours 6 O at 2.01–2.03 Å
Co ×2 at 0.0065 0.3402 0.8362; neighbours 6 O at 1.77–1.96 Å
Co ×2 at 0.4978 0.8303 0.3339; neighbours 6 O at 1.90–1.92 Å
Co ×1 at 0.0000 0.0000 0.5000; neighbours 6 O at 1.91 Å
O ×2 at 0.4979 0.1826 0.9062; neighbours 2 Co at 1.86–1.90 Å, 4 Li at 1.97–2.12 Å
O ×2 at 0.0042 0.3566 0.0923; neighbours 1 Co at 1.77 Å, 5 Li at 1.96–2.15 Å
O ×2 at 0.4926 0.5273 0.2469; neighbours 3 Co at 1.90–1.93 Å, 3 Li at 2.07–2.11 Å
O ×2 at 0.9982 0.6912 0.4138; neighbours 3 Co at 1.91 Å, 3 Li at 2.07 Å
O ×2 at 0.5007 0.8618 0.5794; neighbours 3 Co at 1.91 Å, 3 Li at 2.07 Å
O ×2 at 0.0034 0.0325 0.7441; neighbours 3 Co at 1.90–1.96 Å, 3 Li at 2.06–2.15 Å
Volume 190.0 Å³ per formula unit, formation energy -3987 kJ/mol